Crystal structures (computed, machine-learned potential, ±1.2 kcal/mol per atom)

Pt2CuGa
Space group Fm-3m (No. 225), 16 atoms in the conventional cell
Cell: a = 6.029 Å
Ga ×4 at 0.0000 0.5000 0.5000
Cu ×4 at 0.5000 0.5000 0.5000
Pt ×8 at 0.2500 0.7500 0.7500
Volume 54.8 Å³ per formula unit, formation energy -45 kcal/mol

---

Rh2CuGa
Space group Fm-3m (No. 225), 16 atoms in the conventional cell
Cell: a = 5.923 Å
Ga ×4 at 0.0000 0.0000 0.0000
Cu ×4 at 0.0000 0.5000 0.0000
Rh ×8 at 0.7500 0.2500 0.7500
Volume 52.0 Å³ per formula unit, formation energy -39 kcal/mol

---

CuGaS2
Space group I-42d (No. 122), 16 atoms in the conventional cell
Cell: a = 5.330 Å, c = 10.472 Å
Ga ×4 at 0.5000 0.5000 0.5000
Cu ×4 at 0.5000 0.0000 0.2500
S ×8 at 0.2456 0.2500 0.1250
Volume 74.4 Å³ per formula unit, formation energy -72 kcal/mol

Crystal structures (±0.05 eV/atom)

### CuGaS2
Space group P1 (No. 1), 4 atoms in the conventional cell
Cell: a = 3.442 Å, b = 3.777 Å, c = 6.242 Å, α = 78.10 °, β = 74.20 °, γ = 63.04 °
Ga ×1 at 0.0537 0.8762 0.0160; neighbours 5 S at 2.35–2.44 Å
Cu ×1 at 0.0916 0.2387 0.5789; neighbours 4 S at 2.24–2.40 Å
S ×1 at 0.2831 0.2297 0.2043; neighbours 1 Cu at 2.25 Å, 3 Ga at 2.35–2.44 Å
S ×1 at 0.7246 0.8084 0.7417; neighbours 3 Cu at 2.24–2.40 Å, 2 Ga at 2.40 Å
Volume 69.3 Å³ per formula unit, formation energy -0.609 eV/atom

### Sc2CuGa3
Space group Pmm2 (No. 25), 6 atoms in the conventional cell
Cell: a = 3.226 Å, b = 4.270 Å, c = 7.378 Å
Sc ×1 at 0.5000 0.5000 0.0014; neighbours 2 Cu at 2.91 Å, 10 Ga at 2.94–3.02 Å, 2 Sc at 3.23 Å
Sc ×1 at 0.5000 0.0000 0.4998; neighbours 8 Ga at 2.87–2.96 Å, 4 Cu at 2.96 Å, 2 Sc at 3.23 Å
Ga ×1 at 0.0000 0.0000 0.8365; neighbours 3 Ga at 2.52 Å, 6 Sc at 2.94–2.96 Å
Ga ×1 at 0.0000 0.0000 0.1775; neighbours 2 Cu at 2.41 Å, 1 Ga at 2.52 Å, 6 Sc at 2.87–2.97 Å
Ga ×1 at 0.0000 0.5000 0.6554; neighbours 1 Cu at 2.40 Å, 2 Ga at 2.52 Å, 6 Sc at 2.91–3.02 Å
Cu ×1 at 0.0000 0.5000 0.3294; neighbours 3 Ga at 2.40 Å, 6 Sc at 2.91–2.96 Å, 2 Cu at 3.23 Å
Volume 101.6 Å³ per formula unit, formation energy -0.589 eV/atom

### CuGaSe2
Space group P4/mmm (No. 123), 4 atoms in the conventional cell
Cell: a = 3.713 Å, c = 5.210 Å
Ga ×1 at 0.5000 0.5000 0.5000; neighbours 6 Se at 2.60–2.63 Å
Cu ×1 at 0.0000 0.0000 0.0000; neighbours 6 Se at 2.60–2.63 Å
Se ×1 at 0.0000 0.0000 0.5000; neighbours 2 Cu at 2.60 Å, 4 Ga at 2.63 Å
Se ×1 at 0.5000 0.5000 0.0000; neighbours 2 Ga at 2.60 Å, 4 Cu at 2.63 Å
Volume 71.8 Å³ per formula unit, formation energy -0.351 eV/atom
Same arrangement of atoms: ThUSe2, ThUN2, LiErSe2, BaCaO2

### CuGaSe2
Space group I-42d (No. 122), 16 atoms in the conventional cell
Cell: a = 5.600 Å, c = 11.004 Å
Ga ×4 at 0.0000 0.0000 0.5000; neighbours 4 Se at 2.41 Å
Cu ×4 at 0.0000 0.0000 0.0000; neighbours 4 Se at 2.41 Å
Se ×8 at 0.7504 0.7500 0.6250; neighbours 2 Ga at 2.41 Å, 2 Cu at 2.41 Å
Volume 86.3 Å³ per formula unit, formation energy -0.653 eV/atom
Same arrangement of atoms: AlCrN2, BeSiN2, ZnSnP2, CoAlN2

### CuGa5Se8
Space group P-42m (No. 111), 14 atoms in the conventional cell
Cell: a = 5.412 Å, c = 11.080 Å
Ga ×4 at 0.5000 0.0000 0.7543; neighbours 4 Se at 2.37–2.47 Å
Ga ×1 at 0.5000 0.5000 0.5000; neighbours 4 Se at 2.42 Å
Cu ×1 at 0.0000 0.0000 0.0000; neighbours 4 Se at 2.42 Å
Se ×4 at 0.7686 0.7686 0.6145; neighbours 3 Ga at 2.42–2.47 Å
Se ×4 at 0.7354 0.7354 0.1192; neighbours 2 Ga at 2.37 Å, 1 Cu at 2.42 Å
Volume 324.5 Å³ per formula unit, formation energy -0.717 eV/atom

### SrCu3GaSe4
Space group P-43m (No. 215), 9 atoms in the conventional cell
Cell: a = 6.046 Å
Sr ×1 at 0.0000 0.0000 0.0000; neighbours 4 Se at 2.87 Å
Ga ×1 at 0.5000 0.5000 0.5000; neighbours 4 Se at 2.36 Å
Cu ×3 at 0.5000 0.0000 0.5000; neighbours 4 Se at 2.54 Å
Se ×4 at 0.7255 0.7255 0.7255; neighbours 1 Ga at 2.36 Å, 3 Cu at 2.54 Å, 1 Sr at 2.87 Å
Volume 221.0 Å³ per formula unit, formation energy -0.675 eV/atom
Same arrangement of atoms: CdCu3AlSe4, CsCu3GeSe4, KCu3ZrSe4, NaCu3NiSe4